Crystal structures (computed, ±0.05 eV per atom)

### FeN4S4Cl5
Space group P-1 (No. 2), 28 atoms in the conventional cell
Cell: a = 7.044 Å, b = 8.917 Å, c = 9.856 Å, α = 76.09 °, β = 82.87 °, γ = 80.66 °
Fe ×2 at 0.9522 0.1901 0.2137
S ×2 at 0.3844 0.3438 0.8662
S ×2 at 0.3280 0.1932 0.5217
S ×2 at 0.5236 0.9667 0.1977
S ×2 at 0.9271 0.5901 0.3201
N ×2 at 0.4355 0.0787 0.6470
N ×2 at 0.1736 0.3982 0.8161
N ×2 at 0.1739 0.3286 0.5638
N ×2 at 0.5643 0.8413 0.1055
Cl ×2 at 0.1860 0.7969 0.5764
Cl ×2 at 0.2504 0.6959 0.9440
Cl ×2 at 0.7857 0.6964 0.8129
Cl ×2 at 0.4367 0.5829 0.3221
Cl ×2 at 0.9615 0.0539 0.8031
Volume 295.3 Å³ per formula unit, formation energy 0.31 eV per formula unit

### Ba2MgNdMoO6
Space group R3 (No. 146), 33 atoms in the conventional cell
Cell: a = 5.881 Å, c = 16.840 Å
Ba ×3 at 0.3333 0.6667 0.3068
Ba ×3 at 0.0000 0.0000 0.3975
Nd ×3 at 0.3333 0.6667 0.5135
Mg ×3 at 0.0000 0.0000 0.2000
Mo ×3 at 0.6667 0.3333 0.3565
O ×9 at 0.5634 0.0260 0.4349
O ×9 at 0.7812 0.6663 0.2758
Volume 168.1 Å³ per formula unit, formation energy -30.74 eV per formula unit

### ZnH5C9N4O5
Space group P2_1/c (No. 14), 96 atoms in the conventional cell
Cell: a = 14.353 Å, b = 7.676 Å, c = 9.523 Å, β = 90.15 °
Zn ×4 at 0.7497 0.9351 0.0298
H ×4 at 0.9844 0.4397 0.1277
H ×4 at 0.4243 0.9796 0.1204
H ×4 at 0.5414 0.7510 0.1349
H ×4 at 0.3668 0.4438 0.8623
H ×4 at 0.2574 0.6892 0.8576
C ×4 at 0.7884 0.6891 0.2542
C ×4 at 0.7029 0.7900 0.3034
C ×4 at 0.8931 0.6347 0.0775
C ×4 at 0.8951 0.4714 0.2975
C ×4 at 0.4135 0.8575 0.0661
C ×4 at 0.4797 0.7265 0.0731
C ×4 at 0.4656 0.5720 0.9988
C ×4 at 0.3833 0.5597 0.9211
C ×4 at 0.3207 0.6967 0.9193
N ×4 at 0.8222 0.7361 0.1313
N ×4 at 0.9284 0.5089 0.1655
N ×4 at 0.8162 0.5619 0.3367
N ×4 at 0.3349 0.8446 0.9908
O ×4 at 0.1203 0.8931 0.8917
O ×4 at 0.6749 0.9095 0.2249
O ×4 at 0.6660 0.7393 0.4153
O ×4 at 0.9210 0.6529 0.9573
O ×4 at 0.9317 0.3614 0.3723
Volume 262.3 Å³ per formula unit, formation energy -6.83 eV per formula unit

### H3S
Space group P1 (No. 1), 32 atoms in the conventional cell
Cell: a = 6.674 Å, b = 7.954 Å, c = 8.062 Å, α = 89.94 °, β = 88.89 °, γ = 89.98 °
H ×1 at 0.6816 0.3374 0.0824
H ×1 at 0.6607 0.6629 0.9177
H ×1 at 0.6749 0.9255 0.3381
H ×1 at 0.8543 0.9184 0.6643
H ×1 at 0.1819 0.6630 0.0828
H ×1 at 0.1603 0.3373 0.9206
H ×1 at 0.3544 0.0829 0.6642
H ×1 at 0.1749 0.0735 0.3372
H ×1 at 0.9982 0.4980 0.7999
H ×1 at 0.0030 0.5098 0.2017
H ×1 at 0.5136 0.7872 0.4878
H ×1 at 0.5366 0.1970 0.5100
H ×1 at 0.5023 0.4905 0.2010
H ×1 at 0.4976 0.5029 0.7973
H ×1 at 0.0133 0.2115 0.4868
H ×1 at 0.0368 0.8033 0.5112
H ×1 at 0.7737 0.9602 0.0260
H ×1 at 0.7238 0.0161 0.9651
H ×1 at 0.2253 0.9839 0.9654
H ×1 at 0.2758 0.0392 0.0264
H ×1 at 0.8023 0.5181 0.5270
H ×1 at 0.7433 0.4698 0.4658
H ×1 at 0.2429 0.5304 0.4668
H ×1 at 0.2978 0.4790 0.5285
S ×1 at 0.9896 0.3332 0.8356
S ×1 at 0.0137 0.6763 0.1762
S ×1 at 0.5054 0.8355 0.3285
S ×1 at 0.5271 0.1683 0.6740
S ×1 at 0.5131 0.3241 0.1753
S ×1 at 0.4890 0.6674 0.8340
S ×1 at 0.0056 0.1639 0.3273
S ×1 at 0.0271 0.8332 0.6750
Volume 53.5 Å³ per formula unit, formation energy -0.55 eV per formula unit

### Ba2TmMoO6
Space group Fm-3m (No. 225), 40 atoms in the conventional cell
Cell: a = 8.319 Å
Ba ×8 at 0.7500 0.7500 0.7500
Tm ×4 at 0.0000 0.5000 0.5000
Mo ×4 at 0.0000 0.0000 0.5000
O ×24 at 0.7362 0.0000 0.0000
Volume 143.9 Å³ per formula unit, formation energy -31.08 eV per formula unit
Same arrangement of atoms: Cs2CuSmCl6, Cs2KMoF6, Ba2GdNbO6, Sr2CoBiO6

### KCo3FeP3O12
Space group Pnnm (No. 58), 80 atoms in the conventional cell
Cell: a = 9.624 Å, b = 16.397 Å, c = 6.164 Å
K ×4 at 0.2015 0.0341 0.5000
Fe ×4 at 0.0155 0.1393 0.0000
Co ×4 at 0.0408 0.5916 0.5000
Co ×8 at 0.7458 0.2038 0.2515
P ×4 at 0.2119 0.9618 0.0000
P ×4 at 0.4602 0.7188 0.0000
P ×4 at 0.9534 0.3339 0.0000
O ×8 at 0.3323 0.4100 0.6990
O ×8 at 0.0935 0.6212 0.2016
O ×8 at 0.4029 0.6795 0.7946
O ×4 at 0.3569 0.5442 0.5000
O ×4 at 0.6131 0.1780 0.5000
O ×4 at 0.8967 0.6928 0.5000
O ×4 at 0.3808 0.2746 0.0000
O ×4 at 0.3696 0.9772 0.0000
O ×4 at 0.3825 0.2535 0.5000
Volume 243.2 Å³ per formula unit, formation energy -43.24 eV per formula unit

Crystal structures (±0.05 eV/atom)

Li2CuPO4
Space group P1 (No. 1), 32 atoms in the conventional cell
Cell: a = 5.356 Å, b = 6.089 Å, c = 9.910 Å, α = 89.74 °, β = 89.78 °, γ = 89.36 °
Li ×1 at 0.1517 0.9957 0.2531
Li ×1 at 0.1556 0.0054 0.7527
Li ×1 at 0.3280 0.2505 0.5014
Li ×1 at 0.3268 0.2435 0.0048
Li ×1 at 0.6688 0.2431 0.2551
Li ×1 at 0.8445 0.4958 0.0028
Li ×1 at 0.8474 0.5029 0.5042
Li ×1 at 0.6775 0.7572 0.7568
Cu ×1 at 0.6615 0.2680 0.7491
Cu ×1 at 0.6512 0.7347 0.2581
Cu ×1 at 0.3553 0.7547 0.4997
Cu ×1 at 0.3370 0.7537 0.0013
P ×1 at 0.8294 0.0021 0.0017
P ×1 at 0.8335 0.0073 0.5012
P ×1 at 0.1721 0.5044 0.7504
P ×1 at 0.1645 0.4853 0.2498
O ×1 at 0.8341 0.9976 0.3461
O ×1 at 0.1020 0.0185 0.5549
O ×1 at 0.8356 0.0022 0.8466
O ×1 at 0.0972 0.0097 0.0577
O ×1 at 0.6837 0.2147 0.5429
O ×1 at 0.6807 0.2021 0.0546
O ×1 at 0.2971 0.2947 0.8089
O ×1 at 0.3146 0.2861 0.3028
O ×1 at 0.1630 0.4839 0.0949
O ×1 at 0.8966 0.4766 0.3060
O ×1 at 0.1686 0.4917 0.5954
O ×1 at 0.9037 0.5195 0.8062
O ×1 at 0.2834 0.7027 0.2969
O ×1 at 0.3183 0.7107 0.7919
O ×1 at 0.7105 0.7994 0.5608
O ×1 at 0.7062 0.7856 0.0483
Volume 80.8 Å³ per formula unit, formation energy -2.264 eV/atom

Li2CuAu
Space group I-4m2 (No. 119), 8 atoms in the conventional cell
Cell: a = 3.897 Å, c = 7.271 Å
Li ×2 at 0.5000 0.0000 0.2500
Li ×2 at 0.0000 0.0000 0.0000
Cu ×2 at 0.5000 0.5000 0.0000
Au ×2 at 0.0000 0.5000 0.2500
Volume 55.2 Å³ per formula unit, formation energy -0.260 eV/atom

CrRh3
Space group Pm-3m (No. 221), 4 atoms in the conventional cell
Cell: a = 3.759 Å
Cr ×1 at 0.0000 0.0000 0.0000
Rh ×3 at 0.0000 0.5000 0.5000
Volume 53.1 Å³ per formula unit, formation energy -0.123 eV/atom

Ti10CuSn6
Space group P-31m (No. 162), 17 atoms in the conventional cell
Cell: a = 8.075 Å, c = 5.513 Å
Ti ×2 at 0.6667 0.3333 0.5000
Ti ×2 at 0.3333 0.6667 0.0000
Ti ×6 at 0.7395 0.7395 0.2343
Cu ×1 at 0.0000 0.0000 0.5000
Sn ×6 at 0.3863 0.3863 0.2575
Volume 311.3 Å³ per formula unit, formation energy -0.421 eV/atom

LiMgSb
Space group F-43m (No. 216), 12 atoms in the conventional cell
Cell: a = 6.562 Å
Li ×4 at 0.2500 0.7500 0.7500
Mg ×4 at 0.0000 0.0000 0.0000
Sb ×4 at 0.2500 0.2500 0.7500
Volume 70.6 Å³ per formula unit, formation energy -0.483 eV/atom

LiAgF2
Space group I-42d (No. 122), 16 atoms in the conventional cell
Cell: a = 5.246 Å, c = 7.331 Å
Li ×4 at 0.5000 0.5000 0.5000
Ag ×4 at 0.5000 0.5000 0.0000
F ×8 at 0.8271 0.7500 0.1250
Volume 50.4 Å³ per formula unit, formation energy -2.083 eV/atom